# Relaxed crystal structures (computed, ±0.05 eV/atom)

Mo3WTe2Se6
Space group P3m1 (No. 156), 12 atoms in the conventional cell
Cell: a = 3.332 Å, c = 35.145 Å
Te ×1 at 0.6667 0.3333 0.0414; neighbours 3 Mo at 2.68 Å
Te ×1 at 0.6667 0.3333 0.1479; neighbours 3 Mo at 2.69 Å
Mo ×1 at 0.3333 0.6667 0.0945; neighbours 6 Te at 2.68 Å, 6 Mo at 3.33 Å
Mo ×1 at 0.3333 0.6667 0.4692; neighbours 6 Se at 2.53 Å
Mo ×1 at 0.6667 0.3333 0.2874; neighbours 6 Se at 2.53 Å
W ×1 at 0.6667 0.3333 0.6518; neighbours 6 Se at 2.53 Å
Se ×1 at 0.3333 0.6667 0.3342; neighbours 3 Mo at 2.53 Å
Se ×1 at 0.3333 0.6667 0.6988; neighbours 3 W at 2.53 Å
Se ×1 at 0.6667 0.3333 0.4224; neighbours 3 Mo at 2.53 Å
Se ×1 at 0.6667 0.3333 0.5161; neighbours 3 Mo at 2.53 Å
Se ×1 at 0.3333 0.6667 0.2405; neighbours 3 Mo at 2.53 Å
Se ×1 at 0.3333 0.6667 0.6048; neighbours 3 W at 2.54 Å
Volume 337.8 Å³ per formula unit, formation energy −0.581 eV/atom

---

Li2CuAs
Space group P6_3/mmc (No. 194), 8 atoms in the conventional cell
Cell: a = 4.173 Å, c = 7.824 Å
Li ×4 at 0.6667 0.3333 0.4144; neighbours 4 Li at 2.57–2.76 Å, 4 As at 2.63–2.73 Å, 3 Cu at 2.73 Å
Cu ×2 at 0.0000 0.0000 0.7500; neighbours 3 As at 2.41 Å, 6 Li at 2.73 Å
As ×2 at 0.3333 0.6667 0.2500; neighbours 3 Cu at 2.41 Å, 8 Li at 2.63–2.73 Å
Volume 59.0 Å³ per formula unit, formation energy −0.599 eV/atom
Same arrangement of atoms: Li2ZnSi, Na2MgSn, Mg2PtSi, Na2MgPb

---

LiTiSiO4
Space group C222_1 (No. 20), 56 atoms in the conventional cell
Cell: a = 8.049 Å, b = 8.073 Å, c = 8.046 Å
Li ×8 at 0.6081 0.1033 0.3753; neighbours 6 O at 1.97–2.29 Å
Ti ×8 at 0.8681 0.1368 0.6272; neighbours 6 O at 1.97–2.10 Å
Si ×4 at 0.7524 0.0000 0.0000; neighbours 4 O at 1.63–1.66 Å
Si ×4 at 0.0000 0.2436 0.2500; neighbours 4 O at 1.63–1.67 Å
O ×8 at 0.1207 0.6406 0.6361; neighbours 1 Si at 1.63 Å, 2 Li at 1.97–2.12 Å, 1 Ti at 1.99 Å
O ×8 at 0.3639 0.8800 0.6140; neighbours 1 Si at 1.63 Å, 1 Ti at 1.97 Å, 2 Li at 1.97–2.12 Å
O ×8 at 0.8848 0.1223 0.3722; neighbours 1 Si at 1.67 Å, 2 Ti at 2.06–2.10 Å, 1 Li at 2.23 Å
O ×8 at 0.8738 0.1137 0.8785; neighbours 1 Si at 1.66 Å, 2 Ti at 2.03–2.09 Å, 1 Li at 2.29 Å
Volume 65.4 Å³ per formula unit, formation energy −3.010 eV/atom

---

NaPd2Bi
Space group Fm-3m (No. 225), 16 atoms in the conventional cell
Cell: a = 6.593 Å
Na ×4 at 0.5000 0.0000 0.5000; neighbours 8 Pd at 2.85 Å, 6 Bi at 3.30 Å
Bi ×4 at 0.0000 0.0000 0.5000; neighbours 8 Pd at 2.85 Å, 6 Na at 3.30 Å
Pd ×8 at 0.7500 0.7500 0.2500; neighbours 4 Bi at 2.85 Å, 4 Na at 2.85 Å, 6 Pd at 3.30 Å
Volume 71.6 Å³ per formula unit, formation energy −0.272 eV/atom
Same arrangement of atoms: TiNi2Ga, LiScAu2, MgZrAu2, HoAg2Cd

---

SrTaNO2
Space group Pmc2_1 (No. 26), 10 atoms in the conventional cell
Cell: a = 3.967 Å, b = 5.746 Å, c = 5.752 Å
Sr ×2 at 0.0000 0.7599 0.5195; neighbours 8 O at 2.60–3.07 Å, 4 N at 2.85–2.89 Å
Ta ×2 at 0.5000 0.7371 0.0194; neighbours 2 N at 1.88–2.08 Å, 4 O at 1.99–2.23 Å
N ×2 at 0.5000 0.4845 0.7599; neighbours 2 Ta at 1.88–2.08 Å, 4 Sr at 2.85–2.89 Å
O ×2 at 0.0000 0.7711 0.9857; neighbours 2 Ta at 2.00 Å, 4 Sr at 2.68–3.07 Å
O ×2 at 0.5000 0.9779 0.7156; neighbours 2 Ta at 1.99–2.23 Å, 4 Sr at 2.60–3.04 Å
Volume 65.6 Å³ per formula unit, formation energy −2.643 eV/atom

---

SmHo3Ni4
Space group Pm (No. 6), 8 atoms in the conventional cell
Cell: a = 5.413 Å, b = 4.187 Å, c = 6.957 Å, β = 90.44 °
Sm ×1 at 0.3662 0.0000 0.3197; neighbours 7 Ni at 2.88–2.92 Å, 8 Ho at 3.55–3.71 Å, 2 Sm at 4.19 Å
Ho ×1 at 0.1342 0.0000 0.8201; neighbours 7 Ni at 2.84–2.89 Å, 8 Ho at 3.54–4.19 Å, 2 Sm at 3.69–3.71 Å
Ho ×1 at 0.6352 0.5000 0.6829; neighbours 7 Ni at 2.82–2.93 Å, 8 Ho at 3.54–4.19 Å, 2 Sm at 3.58 Å
Ho ×1 at 0.8660 0.5000 0.1789; neighbours 7 Ni at 2.86–2.93 Å, 4 Sm at 3.55 Å, 6 Ho at 3.57–4.19 Å
Ni ×1 at 0.8703 0.0000 0.4662; neighbours 2 Ni at 2.55 Å, 5 Ho at 2.84–2.89 Å, 2 Sm at 2.88–2.91 Å
Ni ×1 at 0.6327 0.0000 0.9605; neighbours 2 Ni at 2.57 Å, 6 Ho at 2.85–2.89 Å, 1 Sm at 2.89 Å
Ni ×1 at 0.1235 0.5000 0.5412; neighbours 2 Ni at 2.55 Å, 5 Ho at 2.83–2.93 Å, 2 Sm at 2.92 Å
Ni ×1 at 0.3719 0.5000 0.0306; neighbours 2 Ni at 2.57 Å, 5 Ho at 2.82–2.93 Å, 2 Sm at 2.90 Å
Volume 157.6 Å³ per formula unit, formation energy −0.418 eV/atom

---

AgCrO4
Space group P2_1/m (No. 11), 12 atoms in the conventional cell
Cell: a = 4.888 Å, b = 7.115 Å, c = 5.124 Å, β = 110.51 °
Cr ×2 at 0.8921 0.7500 0.6737; neighbours 4 O at 1.61–1.76 Å
Ag ×2 at 0.5000 0.0000 0.0000; neighbours 6 O at 2.09–2.63 Å
O ×2 at 0.2687 0.7500 0.8642; neighbours 1 Cr at 1.76 Å, 2 Ag at 2.09 Å
O ×2 at 0.1672 0.2500 0.6568; neighbours 1 Cr at 1.61 Å, 2 Ag at 2.63 Å
O ×4 at 0.2463 0.4427 0.2468; neighbours 1 Cr at 1.64 Å, 1 Ag at 2.10 Å
Volume 83.5 Å³ per formula unit, formation energy −1.071 eV/atom

---

Ba2CuNi2ErO7
Space group Pmmm (No. 47), 13 atoms in the conventional cell
Cell: a = 3.809 Å, b = 3.887 Å, c = 11.350 Å
Ba ×2 at 0.5000 0.0000 0.1812; neighbours 10 O at 2.72–2.96 Å
Er ×1 at 0.5000 0.0000 0.5000; neighbours 8 O at 2.36–2.39 Å
Cu ×1 at 0.0000 0.5000 0.0000; neighbours 4 O at 1.91–1.94 Å
Ni ×2 at 0.0000 0.5000 0.3441; neighbours 5 O at 1.94–2.00 Å
O ×2 at 0.5000 0.5000 0.3781; neighbours 2 Ni at 1.94 Å, 2 Er at 2.39 Å, 2 Ba at 2.96 Å
O ×2 at 0.0000 0.0000 0.3773; neighbours 2 Ni at 1.98 Å, 2 Er at 2.36 Å, 2 Ba at 2.93 Å
O ×2 at 0.0000 0.5000 0.1681; neighbours 1 Cu at 1.91 Å, 1 Ni at 2.00 Å, 4 Ba at 2.72 Å
O ×1 at 0.0000 0.0000 0.0000; neighbours 2 Cu at 1.94 Å, 4 Ba at 2.80 Å
Volume 168.0 Å³ per formula unit, formation energy −2.209 eV/atom